# Relaxed crystal structures (calculated, ±0.05 eV per atom)

CsMo3I7
Space group P-31c (No. 163), 44 atoms in the conventional cell
Cell: a = 10.725 Å, c = 16.081 Å
Cs ×2 at 0.0000 0.0000 0.0000; neighbours 12 I at 3.79–4.70 Å
Cs ×2 at 0.3333 0.6667 0.2500; neighbours 14 I at 3.99–4.68 Å
Mo ×12 at 0.3348 0.5233 0.8174; neighbours 4 Mo at 2.65–2.68 Å, 5 I at 2.75–2.84 Å
I ×4 at 0.3333 0.6667 0.9591; neighbours 3 Mo at 2.75 Å, 1 Cs at 4.68 Å
I ×12 at 0.3473 0.3093 0.9157; neighbours 1 Mo at 2.84 Å, 2 Cs at 3.79–4.25 Å
I ×12 at 0.0372 0.3654 0.8223; neighbours 3 Mo at 2.77–2.79 Å, 2 Cs at 3.99–4.70 Å
Volume 400.5 Å³ per formula unit, formation energy -7.38 eV per formula unit

SmH12N3O15
Space group P1 (No. 1), 62 atoms in the conventional cell
Cell: a = 7.227 Å, b = 9.572 Å, c = 10.146 Å, α = 105.24 °, β = 94.54 °, γ = 103.07 °
Sm: neighbours 9 O at 2.30–2.69 Å
H: neighbours 1 O at 0.97–1.03 Å
N: neighbours 2 to 3 O at 1.20–1.34 Å
O: neighbours 0 to 2 H at 0.97–1.03 Å, 0 to 2 Sm at 2.30–2.69 Å, 0 to 1 N at 1.20–1.34 Å, 0 to 1 O at 1.44 Å
Volume 326.2 Å³ per formula unit, formation energy -28.84 eV per formula unit

NaBeAs
Space group P6_3/mmc (No. 194), 6 atoms in the conventional cell
Cell: a = 3.806 Å, c = 8.842 Å
Na ×2 at 0.0000 0.0000 0.0000; neighbours 6 As at 3.12 Å, 6 Be at 3.12 Å, 6 Na at 3.81 Å
Be ×2 at 0.6667 0.3333 0.2500; neighbours 3 As at 2.20 Å, 6 Na at 3.12 Å
As ×2 at 0.3333 0.6667 0.2500; neighbours 3 Be at 2.20 Å, 6 Na at 3.12 Å
Volume 55.5 Å³ per formula unit, formation energy -1.61 eV per formula unit
Same arrangement of atoms: KZnSb

BaNdEuSbO6
Space group P-1 (No. 2), 20 atoms in the conventional cell
Cell: a = 5.961 Å, b = 5.965 Å, c = 8.419 Å, α = 89.56 °, β = 89.64 °, γ = 89.77 °
Ba ×2 at 0.5164 0.5043 0.7506; neighbours 12 O at 2.70–3.54 Å
Nd ×1 at 0.5000 0.0000 0.0000; neighbours 6 O at 2.29–2.31 Å
Nd ×1 at 0.0000 0.5000 0.5000; neighbours 6 O at 2.29–2.32 Å
Eu ×2 at 0.0256 0.9937 0.7480; neighbours 8 O at 2.56–3.14 Å
Sb ×1 at 0.0000 0.5000 0.0000; neighbours 6 O at 1.98–1.99 Å
Sb ×1 at 0.5000 0.0000 0.5000; neighbours 6 O at 1.98–2.00 Å
O ×2 at 0.2061 0.2454 0.0473; neighbours 1 Sb at 1.99 Å, 1 Nd at 2.31 Å, 2 Eu at 2.62–3.14 Å, 2 Ba at 2.82–3.46 Å
O ×2 at 0.7036 0.2600 0.4773; neighbours 1 Sb at 1.98 Å, 1 Nd at 2.29 Å, 2 Ba at 2.71–2.94 Å, 1 Eu at 2.91 Å
O ×2 at 0.7457 0.2911 0.0298; neighbours 1 Sb at 1.98 Å, 1 Nd at 2.29 Å, 2 Ba at 2.71–3.00 Å, 1 Eu at 2.87 Å
O ×2 at 0.2340 0.1945 0.4563; neighbours 1 Sb at 2.00 Å, 1 Nd at 2.32 Å, 2 Eu at 2.59–2.99 Å, 2 Ba at 2.90–3.54 Å
O ×2 at 0.0099 0.4220 0.7700; neighbours 1 Sb at 1.99 Å, 1 Nd at 2.32 Å, 1 Eu at 2.56 Å, 2 Ba at 2.99–3.06 Å
O ×2 at 0.4616 0.0556 0.7305; neighbours 1 Sb at 1.98 Å, 1 Nd at 2.30 Å, 1 Eu at 2.63 Å, 2 Ba at 2.70–3.31 Å
Volume 149.7 Å³ per formula unit, formation energy -29.48 eV per formula unit

CNSF5
Space group Pnma (No. 62), 32 atoms in the conventional cell
Cell: a = 9.703 Å, b = 5.852 Å, c = 7.878 Å
C ×4 at 0.0505 0.7500 0.0619; neighbours 1 N at 1.18 Å
S ×4 at 0.6800 0.2500 0.0838; neighbours 5 F at 1.56 Å, 1 N at 1.68 Å
N ×4 at 0.3385 0.2500 0.5020; neighbours 1 C at 1.18 Å, 1 S at 1.68 Å
F ×4 at 0.9670 0.7500 0.6631; neighbours 1 S at 1.56 Å
F ×8 at 0.1801 0.5164 0.4158; neighbours 1 S at 1.56 Å
F ×4 at 0.1157 0.2500 0.5974; neighbours 1 S at 1.56 Å
F ×4 at 0.7556 0.7500 0.7653; neighbours 1 S at 1.56 Å
Volume 111.8 Å³ per formula unit, formation energy -7.78 eV per formula unit

Pb2PtO4
Space group Pbam (No. 55), 28 atoms in the conventional cell
Cell: a = 7.815 Å, b = 9.128 Å, c = 6.241 Å
Pt ×4 at 0.5000 0.0000 0.2490; neighbours 6 O at 2.01–2.03 Å
Pb ×4 at 0.1352 0.1586 0.0000; neighbours 4 O at 2.19–2.91 Å
Pb ×4 at 0.6045 0.6734 0.5000; neighbours 4 O at 2.19–2.65 Å
O ×4 at 0.6116 0.1033 0.5000; neighbours 2 Pt at 2.03 Å, 2 Pb at 2.31–2.65 Å
O ×4 at 0.6299 0.0892 0.0000; neighbours 2 Pt at 2.03 Å, 2 Pb at 2.30–2.91 Å
O ×8 at 0.3322 0.1670 0.2500; neighbours 1 Pt at 2.01 Å, 2 Pb at 2.19 Å
Volume 111.3 Å³ per formula unit, formation energy -6.55 eV per formula unit

BaMgCo2NdO5
Space group Amm2 (No. 38), 20 atoms in the conventional cell
Cell: a = 3.905 Å, b = 4.044 Å, c = 18.569 Å
Ba ×2 at 0.5000 0.5000 0.3204; neighbours 8 O at 2.77–2.96 Å
Nd ×2 at 0.5000 0.5000 0.1271; neighbours 8 O at 2.32–2.64 Å
Mg ×2 at 0.0000 0.5000 0.5326; neighbours 4 O at 2.02–2.05 Å
Co ×2 at 0.0000 0.0000 0.2264; neighbours 5 O at 1.96–2.13 Å
Co ×2 at 0.0000 0.0000 0.4353; neighbours 2 O at 1.75–1.80 Å
O ×2 at 0.0000 0.5000 0.2006; neighbours 2 Co at 2.08 Å, 2 Nd at 2.38 Å, 2 Ba at 2.96 Å
O ×2 at 0.0000 0.0000 0.5324; neighbours 1 Co at 1.80 Å, 2 Mg at 2.02 Å, 2 Nd at 2.63 Å
O ×2 at 0.5000 0.0000 0.2187; neighbours 2 Co at 1.96 Å, 2 Nd at 2.64 Å, 2 Ba at 2.77 Å
O ×2 at 0.5000 0.5000 0.5662; neighbours 2 Mg at 2.05 Å, 2 Nd at 2.32 Å
O ×2 at 0.0000 0.0000 0.3408; neighbours 2 Co at 1.75–2.13 Å, 4 Ba at 2.84 Å
Volume 146.6 Å³ per formula unit, formation energy -23.31 eV per formula unit

Cu2OF2
Space group I4_1/amd (No. 141), 20 atoms in the conventional cell, origin choice 2
Cell: a = 5.632 Å, c = 10.175 Å
Cu ×8 at 0.5000 0.5000 0.5000; neighbours 2 O at 1.90 Å, 2 F at 1.91 Å
O ×4 at 0.5000 0.2500 0.6250; neighbours 4 Cu at 1.90 Å
F ×8 at 0.5000 0.7500 0.6267; neighbours 2 Cu at 1.91 Å
Volume 80.7 Å³ per formula unit, formation energy -6.78 eV per formula unit